Crystal structures (computed, ±1.2 kcal/mol per atom)

EuNi2B2C
Space group I4/mmm (No. 139), 12 atoms in the conventional cell
Cell: a = 3.614 Å, c = 10.165 Å
Eu ×2 at 0.5000 0.5000 0.5000; neighbours 4 C at 2.56 Å, 8 B at 2.95 Å, 8 Ni at 3.12 Å, 4 Eu at 3.61 Å
Ni ×4 at 0.0000 0.5000 0.2500; neighbours 4 B at 2.09 Å, 4 Ni at 2.56 Å, 4 Eu at 3.12 Å
B ×4 at 0.0000 0.0000 0.3542; neighbours 1 C at 1.48 Å, 4 Ni at 2.09 Å, 4 Eu at 2.95 Å
C ×2 at 0.0000 0.0000 0.5000; neighbours 2 B at 1.48 Å, 4 Eu at 2.56 Å
Volume 66.4 Å³ per formula unit, formation energy -49 kcal/mol
Same arrangement of atoms: HoNi2B2C, GdCo2B2C, SmRh2B2C, LaIr2B2C

NbS2
Space group Cmc2_1 (No. 36), 24 atoms in the conventional cell
Cell: a = 3.315 Å, b = 5.741 Å, c = 35.925 Å
Nb ×4 at 0.5000 0.2587 0.5000; neighbours 6 S at 2.47 Å
Nb ×4 at 0.0000 0.0935 0.3335; neighbours 6 S at 2.47 Å
S ×4 at 0.0000 0.4267 0.3768; neighbours 3 Nb at 2.47 Å
S ×4 at 0.0000 0.4269 0.2900; neighbours 3 Nb at 2.47 Å
S ×4 at 0.0000 0.0922 0.4567; neighbours 3 Nb at 2.47 Å
S ×4 at 0.0000 0.0920 0.5435; neighbours 3 Nb at 2.47 Å
Volume 85.5 Å³ per formula unit, formation energy -77 kcal/mol